# V2P2O9 polymorphs (calculated, ±8 kJ/mol)

A) Pnma, 161.6 Å³ per formula unit, relative energy 146.4 kJ/mol
   V: 6 O at 1.82–2.07 Å
   P: 4 O at 1.50–1.58 Å
   O: 0 to 1 P at 1.50–1.58 Å, 1 to 3 V at 1.82–2.07 Å

B) Pbcn, 148.6 Å³ per formula unit, relative energy 0.0 kJ/mol
   V: 6 O at 1.61–2.20 Å
   P: 4 O at 1.49–1.58 Å
   O: 0 to 2 P at 1.49–1.58 Å, 0 to 2 V at 1.61–2.20 Å

C) Pca2_1, 151.5 Å³ per formula unit, relative energy 2.4 kJ/mol
   V: 6 O at 1.60–2.33 Å
   P: 4 O at 1.49–1.58 Å
   O: 0 to 2 V at 1.60–2.33 Å, 0 to 2 P at 1.49–1.58 Å

---

# V2P3O11 polymorphs (±10 kJ/mol)

1) P-1, 193.5 Å³ per formula unit, relative energy 0.0 kJ/mol; a = 7.098 Å, b = 7.142 Å, c = 8.772 Å, α = 70.5 °, β = 71.3 °, γ = 72.1 °
   V: 6 O at 1.75–2.10 Å
   P: 4 O at 1.49–1.60 Å
   O: 1 to 2 P at 1.49–1.60 Å, 0 to 2 V at 1.75–2.10 Å
2) C2, 193.4 Å³ per formula unit, relative energy 3.3 kJ/mol; a = 11.506 Å, b = 8.386 Å, c = 8.766 Å, β = 113.8 °
   V: 6 O at 1.79–2.12 Å
   P: 4 O at 1.49–1.60 Å
   O: 1 to 2 P at 1.49–1.60 Å, 0 to 2 V at 1.79–2.12 Å

---

# V2Re2O11 polymorphs (±2 kcal/mol)

A) P2_1, 200.6 Å³ per formula unit, relative energy 12.0 kcal/mol; a = 6.774 Å, b = 8.442 Å, c = 7.571 Å, β = 112.1 °
   V: 4 to 5 O at 1.67–2.01 Å
   Re: 4 to 6 O at 1.67–2.19 Å
   O: 0 to 2 V at 1.67–2.01 Å, 0 to 1 Re at 1.67–2.19 Å

B) P2_1, 219.5 Å³ per formula unit, relative energy 0.0 kcal/mol; a = 6.876 Å, b = 7.715 Å, c = 8.958 Å, β = 112.5 °
   V: 6 O at 1.63–2.25 Å
   Re: 4 to 5 O at 1.69–2.29 Å
   O: 0 to 2 V at 1.63–2.25 Å, 0 to 1 Re at 1.69–2.29 Å

C) P2_1, 197.1 Å³ per formula unit, relative energy 20.3 kcal/mol; a = 7.005 Å, b = 8.926 Å, c = 7.211 Å, β = 119.0 °
   V: 5 O at 1.63–2.11 Å
   Re: 5 to 6 O at 1.68–2.32 Å
   O: 0 to 2 V at 1.63–2.11 Å, 0 to 2 Re at 1.68–2.32 Å

D) P1, 221.6 Å³ per formula unit, relative energy 20.8 kcal/mol; a = 5.769 Å, b = 8.088 Å, c = 10.186 Å, α = 98.9 °, β = 91.3 °, γ = 108.7 °
   V: 5 to 6 O at 1.57–2.72 Å
   Re: 5 O at 1.68–2.44 Å
   O: 0 to 2 V at 1.57–2.72 Å, 0 to 2 Re at 1.68–2.44 Å

---

# V2S3O12 polymorphs (±11 kJ/mol)

A) C2/c, 195.1 Å³ per formula unit, relative energy 96.3 kJ/mol; a = 12.579 Å, b = 7.860 Å, c = 8.605 Å, β = 113.4 °
   V: 6 O at 1.94–2.11 Å
   S: 4 O at 1.41–1.55 Å
   O: 1 S at 1.41–1.55 Å, 0 to 2 V at 1.94–2.11 Å
B) P2_1/c, 204.4 Å³ per formula unit, relative energy 0.0 kJ/mol; a = 8.252 Å, b = 8.551 Å, c = 14.162 Å, β = 125.1 °
   V: 6 O at 1.94–2.03 Å
   S: 4 O at 1.45–1.48 Å
   O: 1 S at 1.45–1.48 Å, 1 V at 1.94–2.03 Å